Crystal structures (computed, ±0.05 eV per atom)

GdRh2Ge2
Space group I4/mmm (No. 139), 10 atoms in the conventional cell
Cell: a = 4.100 Å, c = 10.249 Å
Gd ×2 at 0.0000 0.0000 0.0000; neighbours 10 Ge at 3.16–3.87 Å, 8 Rh at 3.28 Å, 4 Gd at 4.10 Å
Ge ×4 at 0.0000 0.0000 0.6224; neighbours 4 Rh at 2.43 Å, 1 Ge at 2.51 Å, 5 Gd at 3.16–3.87 Å
Rh ×4 at 0.5000 0.0000 0.7500; neighbours 4 Ge at 2.43 Å, 4 Rh at 2.90 Å, 4 Gd at 3.28 Å
Volume 86.1 Å³ per formula unit, formation energy -4.82 eV per formula unit
Same arrangement of atoms: PrCo2Si2, URh2Ge2, SrPt2Si2, HoRh2Ge2

---

Li2Ti2VO6
Space group Cmce (No. 64), 44 atoms in the conventional cell
Cell: a = 8.869 Å, b = 5.058 Å, c = 10.191 Å
Li ×8 at 0.2500 0.4104 0.2500; neighbours 4 O at 1.98–2.07 Å
Ti ×8 at 0.1605 0.5000 0.0000; neighbours 6 O at 1.92–2.00 Å, 1 Ti at 2.85 Å
V ×4 at 0.0000 0.5000 0.5000; neighbours 6 O at 2.06–2.13 Å
O ×8 at 0.5000 0.1498 0.1025; neighbours 2 Ti at 1.92 Å, 1 V at 2.06 Å
O ×16 at 0.1800 0.3251 0.6078; neighbours 2 Li at 1.98–2.07 Å, 2 Ti at 1.98 Å, 1 V at 2.13 Å
Volume 114.3 Å³ per formula unit, formation energy -30.67 eV per formula unit

---

Fe2O2F3
Space group P-1 (No. 2), 14 atoms in the conventional cell
Cell: a = 4.972 Å, b = 5.481 Å, c = 6.902 Å, α = 105.69 °, β = 93.14 °, γ = 116.85 °
Fe ×2 at 0.6844 0.3824 0.3764; neighbours 3 F at 1.88–1.96 Å, 3 O at 1.95–2.02 Å
Fe ×2 at 0.2934 0.5992 0.1204; neighbours 3 O at 1.77–1.88 Å, 3 F at 1.87–2.05 Å
O ×2 at 0.4429 0.5730 0.3485; neighbours 3 Fe at 1.77–2.02 Å
O ×2 at 0.1135 0.5853 0.8681; neighbours 3 Fe at 1.83–2.02 Å
F ×2 at 0.9462 0.2482 0.4727; neighbours 2 Fe at 1.93–1.96 Å
F ×2 at 0.3232 0.2429 0.9542; neighbours 2 Fe at 1.87–2.05 Å
F ×2 at 0.3712 0.9974 0.2481; neighbours 2 Fe at 1.88–1.96 Å
Volume 79.0 Å³ per formula unit, formation energy -13.35 eV per formula unit

* * *

Crystal structures (±0.07 eV per atom)

SmNO5
Space group P1 (No. 1), 14 atoms in the conventional cell
Cell: a = 3.707 Å, b = 6.382 Å, c = 7.084 Å, α = 92.62 °, β = 92.22 °, γ = 102.57 °
Sm ×1; neighbours 10 O at 2.34–2.61 Å
Sm ×1; neighbours 10 O at 2.33–2.74 Å
N ×1; neighbours 3 O at 1.22–1.28 Å
N ×1; neighbours 3 O at 1.22–1.28 Å
O ×1; neighbours 1 O at 1.50 Å, 3 Sm at 2.33–2.58 Å
O ×1; neighbours 1 O at 1.50 Å, 3 Sm at 2.34–2.55 Å
O ×1; neighbours 1 O at 1.49 Å, 3 Sm at 2.38–2.44 Å
O ×1; neighbours 1 O at 1.49 Å, 3 Sm at 2.39–2.48 Å
O ×1; neighbours 1 N at 1.28 Å, 2 Sm at 2.59–2.61 Å
O ×1; neighbours 1 N at 1.28 Å, 2 Sm at 2.51–2.74 Å
O ×1; neighbours 1 N at 1.22 Å, 1 Sm at 2.54 Å
O ×1; neighbours 1 N at 1.22 Å, 1 Sm at 2.54 Å
O ×1; neighbours 1 N at 1.24 Å, 1 Sm at 2.52 Å
O ×1; neighbours 1 N at 1.24 Å, 1 Sm at 2.50 Å
Volume 81.6 Å³ per formula unit, formation energy -10.12 eV per formula unit

ScPaOs2
Space group Fm-3m (No. 225), 16 atoms in the conventional cell
Cell: a = 6.676 Å
Sc ×4; neighbours 8 Os at 2.89 Å, 6 Pa at 3.34 Å
Pa ×4; neighbours 8 Os at 2.89 Å, 6 Sc at 3.34 Å, 12 Pa at 4.72 Å
Os ×8; neighbours 4 Pa at 2.89 Å, 4 Sc at 2.89 Å, 6 Os at 3.34 Å
Volume 74.4 Å³ per formula unit, formation energy -1.34 eV per formula unit

MgCuMn5O12
Space group P1 (No. 1), 19 atoms in the conventional cell
Cell: a = 4.947 Å, b = 4.947 Å, c = 9.483 Å, α = 84.65 °, β = 80.41 °, γ = 60.84 °
Mg ×1; neighbours 6 O at 2.10–2.13 Å
Mn ×1; neighbours 6 O at 1.85–1.99 Å
Mn ×1; neighbours 6 O at 1.86–1.96 Å
Mn ×1; neighbours 6 O at 1.88–1.94 Å
Mn ×1; neighbours 6 O at 1.85–1.99 Å
Mn ×1; neighbours 6 O at 1.90–2.17 Å
Cu ×1; neighbours 6 O at 1.97–2.02 Å
O ×1; neighbours 2 Mn at 1.94 Å, 1 Cu at 2.00 Å, 1 Mg at 2.10 Å
O ×1; neighbours 2 Mn at 1.86–1.88 Å, 1 Cu at 1.99 Å
O ×1; neighbours 3 Mn at 1.90–2.17 Å, 1 Mg at 2.10 Å
O ×1; neighbours 3 Mn at 1.93–1.99 Å, 1 Mg at 2.13 Å
O ×1; neighbours 3 Mn at 1.88–1.90 Å
O ×1; neighbours 3 Mn at 1.88–1.90 Å
O ×1; neighbours 3 Mn at 1.85–2.07 Å
O ×1; neighbours 2 Mn at 1.93–1.95 Å, 1 Cu at 2.02 Å, 1 Mg at 2.10 Å
O ×1; neighbours 2 Mn at 1.94–1.96 Å, 1 Cu at 2.01 Å, 1 Mg at 2.10 Å
O ×1; neighbours 2 Mn at 1.87–1.88 Å, 1 Cu at 1.97 Å
O ×1; neighbours 2 Mn at 1.86–1.89 Å, 1 Cu at 1.98 Å
O ×1; neighbours 3 Mn at 1.93–1.99 Å, 1 Mg at 2.13 Å
Volume 199.8 Å³ per formula unit, formation energy -33.22 eV per formula unit

Li2ThN2
Space group P-3m1 (No. 164), 5 atoms in the conventional cell
Cell: a = 3.675 Å, c = 5.499 Å
Li ×2; neighbours 4 N at 2.02–2.33 Å
Th ×1; neighbours 6 N at 2.46 Å
N ×2; neighbours 4 Li at 2.02–2.33 Å, 3 Th at 2.46 Å
Volume 64.3 Å³ per formula unit, formation energy -5.75 eV per formula unit

Mg3Bi2V2O12
Space group P1 (No. 1), 19 atoms in the conventional cell
Cell: a = 5.568 Å, b = 6.687 Å, c = 7.396 Å, α = 65.17 °, β = 89.58 °, γ = 84.32 °
Mg ×1; neighbours 6 O at 2.07–2.23 Å
Mg ×1; neighbours 6 O at 1.99–2.11 Å
Mg ×1; neighbours 5 O at 1.96–2.18 Å
V ×1; neighbours 4 O at 1.64–1.78 Å
V ×1; neighbours 4 O at 1.65–1.82 Å
Bi ×1; neighbours 6 O at 2.09–2.73 Å
Bi ×1; neighbours 4 O at 2.17–2.25 Å
O ×1; neighbours 1 V at 1.71 Å, 1 Mg at 2.07 Å
O ×1; neighbours 1 V at 1.65 Å, 1 Mg at 2.07 Å
O ×1; neighbours 1 V at 1.71 Å, 1 Mg at 2.01 Å, 1 Bi at 2.69 Å
O ×1; neighbours 1 V at 1.64 Å, 1 Bi at 2.73 Å
O ×1; neighbours 1 V at 1.70 Å, 2 Mg at 2.08–2.11 Å
O ×1; neighbours 1 V at 1.73 Å, 2 Mg at 1.96–1.99 Å
O ×1; neighbours 1 V at 1.78 Å, 3 Mg at 2.11–2.23 Å
O ×1; neighbours 1 V at 1.82 Å, 1 Mg at 2.09 Å
O ×1; neighbours 2 Mg at 2.11–2.14 Å, 2 Bi at 2.20–2.25 Å
O ×1; neighbours 1 Mg at 2.05 Å, 2 Bi at 2.18–2.69 Å
O ×1; neighbours 2 Mg at 1.99–2.16 Å, 2 Bi at 2.22 Å
O ×1; neighbours 1 Mg at 2.02 Å, 2 Bi at 2.09–2.17 Å
Volume 248.5 Å³ per formula unit, formation energy -38.73 eV per formula unit

Y5Ga3
Space group P-1 (No. 2), 16 atoms in the conventional cell
Cell: a = 6.531 Å, b = 8.525 Å, c = 8.539 Å, α = 119.49 °, β = 91.08 °, γ = 90.41 °
Y ×2; neighbours 6 Ga at 3.00–3.26 Å, 9 Y at 3.33–4.57 Å
Y ×2; neighbours 6 Ga at 3.00–3.22 Å, 9 Y at 3.33–4.26 Å
Y ×2; neighbours 4 Ga at 3.03–3.13 Å, 10 Y at 3.55–4.19 Å
Y ×2; neighbours 4 Ga at 3.01–3.10 Å, 10 Y at 3.56–3.97 Å
Y ×2; neighbours 5 Ga at 3.00–3.75 Å, 10 Y at 3.52–4.19 Å
Ga ×2; neighbours 1 Ga at 3.00 Å, 8 Y at 3.02–3.23 Å
Ga ×2; neighbours 1 Ga at 2.83 Å, 8 Y at 3.04–3.11 Å
Ga ×2; neighbours 9 Y at 3.00–3.75 Å
Volume 206.8 Å³ per formula unit, formation energy -4.73 eV per formula unit